# Relaxed crystal structure (computed, ±0.03 eV per atom)

### Li4MnFe3P4O16
Space group Pc (No. 7), 56 atoms in the conventional cell
Cell: a = 7.596 Å, b = 10.281 Å, c = 7.595 Å, β = 104.11 °
Li ×2 at 0.7516 0.2468 0.7502; neighbours 6 O at 2.06–2.19 Å
Li ×2 at 0.2487 0.2492 0.2501; neighbours 6 O at 2.08–2.17 Å
Li ×2 at 0.5012 0.2480 0.9999; neighbours 6 O at 2.08–2.18 Å
Li ×2 at 0.9991 0.2483 0.5004; neighbours 6 O at 2.06–2.16 Å
Mn ×2 at 0.6127 0.5309 0.8632; neighbours 6 O at 2.10–2.27 Å
Fe ×2 at 0.1122 0.5311 0.3622; neighbours 6 O at 2.04–2.25 Å
Fe ×2 at 0.3885 0.0308 0.6389; neighbours 6 O at 2.05–2.24 Å
Fe ×2 at 0.8904 0.0309 0.1397; neighbours 6 O at 2.06–2.24 Å
P ×2 at 0.8353 0.6588 0.5827; neighbours 4 O at 1.52–1.55 Å
P ×2 at 0.3295 0.6581 0.0822; neighbours 4 O at 1.52–1.55 Å
P ×2 at 0.1675 0.1559 0.9170; neighbours 4 O at 1.52–1.55 Å
P ×2 at 0.6669 0.1544 0.4172; neighbours 4 O at 1.52–1.55 Å
O ×2 at 0.7301 0.7078 0.9809; neighbours 1 P at 1.54 Å, 2 Li at 2.06 Å, 1 Mn at 2.12 Å
O ×2 at 0.2300 0.7059 0.4795; neighbours 1 P at 1.54 Å, 2 Li at 2.08 Å, 1 Fe at 2.11 Å
O ×2 at 0.9960 0.6557 0.7469; neighbours 1 P at 1.52 Å, 2 Li at 2.15 Å, 1 Fe at 2.20 Å
O ×2 at 0.4938 0.6551 0.2430; neighbours 1 P at 1.52 Å, 2 Li at 2.18 Å, 1 Mn at 2.22 Å
O ×2 at 0.3617 0.5872 0.9125; neighbours 1 P at 1.55 Å, 1 Mn at 2.11 Å, 1 Li at 2.14 Å, 1 Fe at 2.20 Å
O ×2 at 0.6653 0.5885 0.6150; neighbours 1 P at 1.55 Å, 2 Mn at 2.10–2.23 Å, 1 Li at 2.15 Å
O ×2 at 0.1615 0.5872 0.1191; neighbours 1 P at 1.55 Å, 2 Fe at 2.05–2.25 Å, 1 Li at 2.16 Å
O ×2 at 0.8720 0.5879 0.4145; neighbours 1 P at 1.55 Å, 1 Fe at 2.04 Å, 1 Li at 2.17 Å, 1 Mn at 2.27 Å
O ×2 at 0.2681 0.2033 0.5207; neighbours 1 P at 1.54 Å, 2 Li at 2.06 Å, 1 Fe at 2.09 Å
O ×2 at 0.7728 0.2030 0.0197; neighbours 1 P at 1.54 Å, 2 Li at 2.06–2.08 Å, 1 Fe at 2.09 Å
O ×2 at 0.5045 0.1534 0.2544; neighbours 1 P at 1.52 Å, 2 Li at 2.16 Å, 1 Fe at 2.18 Å
O ×2 at 0.0047 0.1532 0.7545; neighbours 1 P at 1.52 Å, 2 Li at 2.14 Å, 1 Fe at 2.17 Å
O ×2 at 0.3363 0.0849 0.8819; neighbours 1 P at 1.55 Å, 2 Fe at 2.06–2.24 Å, 1 Li at 2.15 Å
O ×2 at 0.6313 0.0833 0.5857; neighbours 1 P at 1.55 Å, 2 Fe at 2.05–2.24 Å, 1 Li at 2.16 Å
O ×2 at 0.1328 0.0849 0.0860; neighbours 1 P at 1.55 Å, 2 Fe at 2.06–2.23 Å, 1 Li at 2.16 Å
O ×2 at 0.8357 0.0836 0.3819; neighbours 1 P at 1.55 Å, 2 Fe at 2.06–2.23 Å, 1 Li at 2.16 Å
Volume 287.6 Å³ per formula unit, formation energy -68.17 eV per formula unit

* * *

# Relaxed crystal structures

Li8MnFe7P8O32
Space group Pm (No. 6), 56 atoms in the conventional cell
Cell: a = 4.665 Å, b = 11.957 Å, c = 10.263 Å, β = 90.04 °
Li ×2 at 0.0022 0.1256 0.9976; neighbours 6 O at 2.07–2.17 Å
Li ×2 at 0.9997 0.6247 0.0002; neighbours 6 O at 2.07–2.16 Å
Li ×2 at 0.4996 0.8737 0.5010; neighbours 6 O at 2.07–2.17 Å
Li ×2 at 0.4990 0.6240 0.5004; neighbours 6 O at 2.06–2.17 Å
Mn ×1 at 0.9777 0.0000 0.2802; neighbours 6 O at 2.11–2.25 Å
Fe ×1 at 0.9736 0.5000 0.2815; neighbours 6 O at 2.05–2.23 Å
Fe ×1 at 0.5263 0.5000 0.7815; neighbours 6 O at 2.05–2.23 Å
Fe ×1 at 0.5303 0.0000 0.7805; neighbours 6 O at 2.05–2.23 Å
Fe ×2 at 0.4730 0.7494 0.2188; neighbours 6 O at 2.05–2.24 Å
Fe ×2 at 0.0270 0.7497 0.7192; neighbours 6 O at 2.05–2.24 Å
P ×2 at 0.9136 0.7486 0.4068; neighbours 4 O at 1.52–1.55 Å
P ×2 at 0.5834 0.7496 0.9062; neighbours 4 O at 1.52–1.55 Å
P ×1 at 0.4170 0.5000 0.0941; neighbours 4 O at 1.52–1.55 Å
P ×1 at 0.4203 0.0000 0.0903; neighbours 4 O at 1.52–1.55 Å
P ×1 at 0.0851 0.0000 0.5951; neighbours 4 O at 1.52–1.55 Å
P ×1 at 0.0819 0.5000 0.5946; neighbours 4 O at 1.52–1.55 Å
O ×2 at 0.7906 0.7489 0.5457; neighbours 1 P at 1.54 Å, 2 Li at 2.07 Å, 1 Fe at 2.09 Å
O ×2 at 0.7803 0.6461 0.3364; neighbours 1 P at 1.55 Å, 2 Fe at 2.05–2.24 Å, 1 Li at 2.15 Å
O ×2 at 0.7756 0.1502 0.3360; neighbours 1 P at 1.55 Å, 1 Mn at 2.11 Å, 1 Li at 2.15 Å, 1 Fe at 2.21 Å
O ×1 at 0.7594 0.0000 0.5962; neighbours 1 P at 1.52 Å, 2 Li at 2.17 Å, 1 Fe at 2.17 Å
O ×1 at 0.7565 0.5000 0.5967; neighbours 1 P at 1.52 Å, 2 Li at 2.15 Å, 1 Fe at 2.18 Å
O ×1 at 0.7455 0.0000 0.0918; neighbours 1 P at 1.52 Å, 2 Li at 2.15 Å, 1 Mn at 2.22 Å
O ×1 at 0.7426 0.5000 0.0961; neighbours 1 P at 1.52 Å, 2 Li at 2.15 Å, 1 Fe at 2.19 Å
O ×2 at 0.7171 0.6476 0.8350; neighbours 1 P at 1.55 Å, 2 Fe at 2.05–2.24 Å, 1 Li at 2.16 Å
O ×2 at 0.7178 0.8516 0.8349; neighbours 1 P at 1.55 Å, 2 Fe at 2.05–2.23 Å, 1 Li at 2.15 Å
O ×2 at 0.7092 0.7495 0.0445; neighbours 1 P at 1.54 Å, 2 Li at 2.07 Å, 1 Fe at 2.10 Å
O ×1 at 0.2916 0.0000 0.9526; neighbours 1 P at 1.53 Å, 2 Li at 2.07 Å, 1 Fe at 2.09 Å
O ×1 at 0.2915 0.5000 0.9557; neighbours 1 P at 1.54 Å, 2 Li at 2.07 Å, 1 Fe at 2.10 Å
O ×2 at 0.2886 0.8979 0.1622; neighbours 1 P at 1.55 Å, 1 Fe at 2.06 Å, 1 Li at 2.17 Å, 1 Mn at 2.25 Å
O ×2 at 0.2826 0.3980 0.1652; neighbours 1 P at 1.55 Å, 2 Fe at 2.05–2.23 Å, 1 Li at 2.16 Å
O ×2 at 0.2578 0.7498 0.9041; neighbours 1 P at 1.52 Å, 2 Li at 2.14–2.16 Å, 1 Fe at 2.18 Å
O ×2 at 0.2392 0.7497 0.4038; neighbours 1 P at 1.52 Å, 2 Li at 2.16 Å, 1 Fe at 2.19 Å
O ×2 at 0.2180 0.8978 0.6662; neighbours 1 P at 1.55 Å, 2 Fe at 2.06–2.23 Å, 1 Li at 2.16 Å
O ×2 at 0.2165 0.3980 0.6658; neighbours 1 P at 1.55 Å, 2 Fe at 2.05–2.23 Å, 1 Li at 2.17 Å
O ×1 at 0.2121 0.0000 0.4571; neighbours 1 P at 1.54 Å, 2 Li at 2.07 Å, 1 Mn at 2.12 Å
O ×1 at 0.2074 0.5000 0.4563; neighbours 1 P at 1.54 Å, 2 Li at 2.06 Å, 1 Fe at 2.10 Å
Volume 572.4 Å³ per formula unit, formation energy -134.89 eV per formula unit

Li4Mn3FeP4O16
Space group Pm (No. 6), 28 atoms in the conventional cell
Cell: a = 4.695 Å, b = 6.038 Å, c = 10.353 Å, β = 90.06 °
Li ×2 at 0.0021 0.7492 0.0023; neighbours 6 O at 2.07–2.21 Å
Li ×2 at 0.4986 0.2506 0.4985; neighbours 6 O at 2.08–2.18 Å
Mn ×1 at 0.9725 0.0000 0.7192; neighbours 6 O at 2.11–2.25 Å
Mn ×1 at 0.5267 0.0000 0.2198; neighbours 6 O at 2.12–2.26 Å
Mn ×1 at 0.4757 0.5000 0.7805; neighbours 6 O at 2.11–2.25 Å
Fe ×1 at 0.0317 0.5000 0.2810; neighbours 6 O at 2.07–2.23 Å
P ×1 at 0.9113 0.5000 0.5891; neighbours 4 O at 1.52–1.55 Å
P ×1 at 0.5932 0.5000 0.0945; neighbours 4 O at 1.52–1.55 Å
P ×1 at 0.4106 0.0000 0.9087; neighbours 4 O at 1.52–1.55 Å
P ×1 at 0.0833 0.0000 0.4075; neighbours 4 O at 1.52–1.55 Å
O ×1 at 0.7889 0.5000 0.4514; neighbours 1 P at 1.54 Å, 2 Li at 2.09 Å, 1 Fe at 2.10 Å
O ×2 at 0.7772 0.7019 0.6592; neighbours 1 P at 1.55 Å, 2 Mn at 2.11–2.25 Å, 1 Li at 2.13 Å
O ×1 at 0.7599 0.0000 0.4060; neighbours 1 P at 1.52 Å, 2 Li at 2.17 Å, 1 Mn at 2.22 Å
O ×1 at 0.7339 0.0000 0.9052; neighbours 1 P at 1.52 Å, 2 Li at 2.21 Å, 1 Mn at 2.23 Å
O ×2 at 0.7289 0.7021 0.1637; neighbours 1 P at 1.55 Å, 1 Mn at 2.12 Å, 1 Li at 2.13 Å, 1 Fe at 2.23 Å
O ×1 at 0.7135 0.5000 0.9564; neighbours 1 P at 1.54 Å, 2 Li at 2.08 Å, 1 Mn at 2.14 Å
O ×1 at 0.2874 0.0000 0.0462; neighbours 1 P at 1.54 Å, 2 Li at 2.07 Å, 1 Mn at 2.12 Å
O ×2 at 0.2772 0.2023 0.8388; neighbours 1 P at 1.55 Å, 2 Mn at 2.11–2.25 Å, 1 Li at 2.15 Å
O ×1 at 0.2694 0.5000 0.0987; neighbours 1 P at 1.52 Å, 1 Fe at 2.19 Å, 2 Li at 2.20 Å
O ×1 at 0.2347 0.5000 0.5935; neighbours 1 P at 1.52 Å, 2 Li at 2.18 Å, 1 Mn at 2.24 Å
O ×2 at 0.2138 0.2029 0.3366; neighbours 1 P at 1.55 Å, 1 Fe at 2.07 Å, 1 Li at 2.16 Å, 1 Mn at 2.26 Å
O ×1 at 0.2117 0.0000 0.5440; neighbours 1 P at 1.54 Å, 2 Li at 2.08 Å, 1 Mn at 2.13 Å
Volume 293.5 Å³ per formula unit, formation energy -71.10 eV per formula unit